# Crystal structure (calculated, ±0.03 eV/atom)

### MgMn2V2O8
Space group Amm2 (No. 38), 26 atoms in the conventional cell
Cell: a = 6.399 Å, b = 5.713 Å, c = 8.784 Å
Mg ×2 at 0.0000 0.5000 0.1595
Mn ×4 at 0.2564 0.5000 0.5008
V ×2 at 0.5000 0.5000 0.1446
V ×2 at 0.0000 0.5000 0.8507
O ×4 at 0.2072 0.5000 0.7391
O ×4 at 0.0000 0.7396 0.9840
O ×4 at 0.5000 0.2567 0.0314
O ×4 at 0.7251 0.5000 0.2548
Volume 160.5 Å³ per formula unit, formation energy -2.424 eV/atom